## LiWP4O12 polymorphs (computed, from a machine-learned potential, ±12 kJ/mol)

A) C2/m, 272.2 Å³ per formula unit, relative energy 81.3 kJ/mol
   Li: 2 O at 1.82 Å
   P: 4 O at 1.46–1.60 Å
   W: 6 O at 2.10 Å
   O: 1 to 2 P at 1.46–1.60 Å, 0 to 1 W at 2.10 Å, 0 to 1 Li at 1.82 Å
B) C222_1, 238.2 Å³ per formula unit, relative energy 77.9 kJ/mol
   Li: 3 O at 1.82–2.19 Å
   P: 4 O at 1.46–1.62 Å
   W: 6 O at 2.04–2.18 Å
   O: 1 to 2 P at 1.46–1.62 Å, 0 to 1 W at 2.04–2.18 Å, 0 to 1 Li at 1.82–2.19 Å
C) C2/c, 212.5 Å³ per formula unit, relative energy 0.0 kJ/mol
   Li: 6 O at 1.95–2.18 Å
   P: 4 O at 1.45–1.60 Å
   W: 6 O at 2.09–2.13 Å
   O: 1 to 2 P at 1.45–1.60 Å, 0 to 1 Li at 1.95–2.18 Å, 0 to 1 W at 2.09–2.13 Å
D) P2_1/c, 269.9 Å³ per formula unit, relative energy 109.3 kJ/mol
   Li: 4 O at 1.85–2.10 Å
   P: 4 O at 1.46–1.64 Å
   W: 6 O at 2.07–2.12 Å
   O: 1 to 2 P at 1.46–1.64 Å, 0 to 1 W at 2.07–2.12 Å, 0 to 1 Li at 1.85–2.10 Å

* * *

## LiWPO5 polymorphs (±7 meV/atom)

1) Pmn2_1, 88.7 Å³ per formula unit, energy above the lowest 13 meV/atom
   Li: 6 O at 2.03–2.38 Å
   P: 4 O at 1.52–1.54 Å
   W: 6 O at 1.87–2.13 Å
   O: 0 to 1 P at 1.52–1.54 Å, 1 to 2 W at 1.87–2.13 Å, 0 to 2 Li at 2.03–2.38 Å
2) P-1, 90.1 Å³ per formula unit, energy above the lowest 0 meV/atom
   Li: 5 O at 1.93–2.34 Å
   P: 4 O at 1.52–1.55 Å
   W: 6 O at 1.89–2.12 Å
   O: 0 to 1 P at 1.52–1.55 Å, 0 to 2 Li at 1.93–2.34 Å, 1 to 2 W at 1.89–2.12 Å
3) C2/c, 89.2 Å³ per formula unit, energy above the lowest 16 meV/atom
   Li: 6 O at 2.02–2.29 Å
   P: 4 O at 1.53–1.54 Å
   W: 6 O at 1.88–2.08 Å
   O: 0 to 1 P at 1.53–1.54 Å, 1 to 2 Li at 2.02–2.29 Å, 1 to 2 W at 1.88–2.08 Å

* * *

## LiY2Hg polymorphs (±0.6 kcal/mol)

a) Fm-3m, 98.1 Å³ per formula unit, energy above the lowest 0.0 kcal/mol; a = 7.321 Å
   Li (0.000, 0.500, 0.000): 8 Y at 3.17 Å
   Y (0.250, 0.250, 0.250): 4 Hg at 3.17 Å, 4 Li at 3.17 Å, 6 Y at 3.66 Å
   Hg (0.000, 0.000, 0.000): 8 Y at 3.17 Å
b) Cm, 99.1 Å³ per formula unit, energy above the lowest 9.6 kcal/mol; a = 11.799 Å, b = 3.625 Å, c = 5.065 Å, β = 113.8 °
   Li (0.789, 0.000, 0.281): 2 Hg at 2.71 Å, 8 Y at 3.17–3.56 Å
   Y (0.006, 0.000, 0.012): 4 Hg at 3.13 Å, 4 Li at 3.34–3.56 Å, 6 Y at 3.49–3.63 Å
   Y (0.728, 0.500, 0.721): 4 Li at 3.17–3.19 Å, 4 Hg at 3.27–3.80 Å, 6 Y at 3.49–3.63 Å
   Hg (0.976, 0.500, 0.486): 2 Li at 2.71 Å, 8 Y at 3.13–3.80 Å

* * *

## LiY2Tl polymorphs

1) Fm-3m, 101.6 Å³ per formula unit, energy above the lowest 0.0 kcal/mol
   Li: 8 Y at 3.21 Å
   Y: 4 Tl at 3.21 Å, 4 Li at 3.21 Å, 6 Y at 3.70 Å
   Tl: 8 Y at 3.21 Å
2) P4/mmm, 101.9 Å³ per formula unit, energy above the lowest 0.8 kcal/mol
   Li: 8 Y at 3.22 Å
   Y: 4 Li at 3.22 Å, 4 Tl at 3.22 Å, 6 Y at 3.59–3.95 Å
   Tl: 8 Y at 3.22 Å